# LiFe2Si2O8 polymorphs (computed, ±7 meV/atom)

A) P2, 182.7 Å³ per formula unit, energy above the lowest 20 meV/atom; a = 10.525 Å, b = 11.257 Å, c = 10.550 Å, β = 118.7 °
   Li: 4 O at 1.93–2.04 Å
   Fe: 4 O at 1.74–1.88 Å
   Si: 4 O at 1.59–1.66 Å
   O: 1 Si at 1.59–1.66 Å, 1 Fe at 1.74–1.88 Å, 0 to 1 Li at 1.93–2.04 Å
B) P1, 168.0 Å³ per formula unit, energy above the lowest 0 meV/atom; a = 8.535 Å, b = 8.539 Å, c = 8.553 Å, α = 107.7 °, β = 107.9 °, γ = 108.5 °
   Li: 4 O at 1.92–2.06 Å
   Fe: 4 O at 1.74–1.89 Å
   Si: 4 O at 1.60–1.68 Å
   O: 1 Si at 1.60–1.68 Å, 1 Fe at 1.74–1.89 Å, 0 to 1 Li at 1.92–2.06 Å
C) P1, 175.5 Å³ per formula unit, energy above the lowest 22 meV/atom; a = 10.330 Å, b = 10.350 Å, c = 11.368 Å, α = 90.3 °, β = 90.1 °, γ = 119.9 °
   Li: 4 O at 1.93–2.18 Å
   Fe: 4 O at 1.74–1.89 Å
   Si: 4 O at 1.59–1.69 Å
   O: 1 Si at 1.59–1.69 Å, 1 Fe at 1.74–1.89 Å, 0 to 1 Li at 1.93–2.18 Å

# Relaxed crystal structure (±0.7 kcal/mol per atom)

### LiFeSiO4
Space group P2_1 (No. 4), 28 atoms in the conventional cell
Cell: a = 7.706 Å, b = 4.896 Å, c = 8.246 Å, β = 105.03 °
Li ×2 at 0.1531 0.1666 0.4459
Li ×2 at 0.3741 0.7760 0.9675
Fe ×2 at 0.0275 0.0990 0.7625
Fe ×2 at 0.4687 0.7045 0.3255
Si ×2 at 0.2469 0.6981 0.5960
Si ×2 at 0.2701 0.2713 0.1224
O ×2 at 0.0624 0.7658 0.4493
O ×2 at 0.1948 0.4064 0.2727
O ×2 at 0.2004 0.8307 0.7596
O ×2 at 0.3301 0.9589 0.1657
O ×2 at 0.4032 0.8645 0.5312
O ×2 at 0.3033 0.3812 0.6300
O ×2 at 0.1152 0.3001 0.9494
O ×2 at 0.4419 0.4645 0.1204
Volume 75.1 Å³ per formula unit, formation energy -393 kcal/mol